# Crystal structures (computed, ±5 kJ/mol per atom)

### Ga2SnGeS6
Space group Fdd2 (No. 43), 160 atoms in the conventional cell
Cell: a = 7.137 Å, b = 45.150 Å, c = 11.591 Å
Ga ×16 at 0.7570 0.5656 0.6596; neighbours 4 S at 2.21–2.33 Å
Ga ×16 at 0.5274 0.6338 0.6408; neighbours 4 S at 2.25–2.27 Å
Sn ×16 at 0.2104 0.5755 0.7578; neighbours 6 S at 2.82–3.35 Å
Ge ×8 at 0.5000 0.5000 0.7221; neighbours 4 S at 2.20–2.27 Å
Ge ×8 at 0.5000 0.5000 0.2116; neighbours 4 S at 2.23–2.27 Å
S ×16 at 0.5184 0.5393 0.0955; neighbours 1 Ge at 2.23 Å, 1 Ga at 2.33 Å, 1 Sn at 2.85 Å
S ×16 at 0.7466 0.6060 0.5527; neighbours 2 Ga at 2.21–2.25 Å
S ×16 at 0.2355 0.6196 0.5849; neighbours 2 Ga at 2.27 Å, 2 Sn at 2.83–3.29 Å
S ×16 at 0.7432 0.5044 0.3369; neighbours 2 Ge at 2.27 Å, 1 Sn at 3.35 Å
S ×16 at 0.3440 0.5688 0.3461; neighbours 2 Ga at 2.25 Å, 1 Sn at 2.82 Å
S ×16 at 0.4959 0.5397 0.6123; neighbours 1 Ge at 2.20 Å, 1 Ga at 2.27 Å, 1 Sn at 3.10 Å
Volume 233.4 Å³ per formula unit, formation energy -604 kJ/mol

---

### LiEuH3
Space group Pm-3m (No. 221), 5 atoms in the conventional cell
Cell: a = 3.731 Å
Li ×1 at 0.5000 0.5000 0.5000; neighbours 6 H at 1.87 Å
Eu ×1 at 0.0000 0.0000 0.0000; neighbours 12 H at 2.64 Å
H ×3 at 0.0000 0.5000 0.5000; neighbours 2 Li at 1.87 Å, 4 Eu at 2.64 Å
Volume 51.9 Å³ per formula unit, formation energy -285 kJ/mol
Same arrangement of atoms: NaRuO3, NaTiO3, LiAcO3, CsTmCl3

---

### Nd2O3
Space group Ia-3 (No. 206), 80 atoms in the conventional cell
Cell: a = 11.011 Å
Nd ×24 at 0.2500 0.2207 0.5000; neighbours 6 O at 2.33–2.42 Å
Nd ×8 at 0.0000 0.0000 0.5000; neighbours 6 O at 2.37 Å
O ×48 at 0.3992 0.3604 0.8709; neighbours 4 Nd at 2.33–2.42 Å
Volume 83.4 Å³ per formula unit, formation energy -1807 kJ/mol
Same arrangement of atoms: Mg3N2, Ba3N2, Gd2O3, Al2O3

---

### GdRh3B
Space group Pm-3m (No. 221), 5 atoms in the conventional cell
Cell: a = 4.174 Å
Gd ×1 at 0.5000 0.5000 0.5000; neighbours 12 Rh at 2.95 Å, 6 Gd at 4.17 Å
B ×1 at 0.0000 0.0000 0.0000; neighbours 6 Rh at 2.09 Å
Rh ×3 at 0.5000 0.0000 0.0000; neighbours 2 B at 2.09 Å, 4 Gd at 2.95 Å, 8 Rh at 2.95 Å
Volume 72.7 Å³ per formula unit, formation energy -357 kJ/mol
Same arrangement of atoms: HoRh3B, ZrRu3C